Crystal structures of Mg14HfBO16 (calculated, ±5 kcal/mol)

a) P4mm, 307.3 Å³ per formula unit, relative energy 3.1 kcal/mol; a = 8.562 Å, c = 4.191 Å
   Hf: 6 O at 2.10–2.14 Å
   Mg: 6 O at 1.95–2.26 Å
   B: 1 O at 1.33 Å
   O: 4 to 6 Mg at 1.95–2.26 Å, 0 to 2 Hf at 2.10–2.14 Å, 0 to 1 B at 1.33 Å
b) Pmm2, 307.7 Å³ per formula unit, relative energy 0.0 kcal/mol; a = 8.551 Å, b = 8.586 Å, c = 4.190 Å
   Hf: 6 O at 2.02–2.22 Å
   Mg: 6 O at 1.96–2.35 Å
   B: 1 O at 1.34 Å
   O: 4 to 6 Mg at 1.96–2.35 Å, 0 to 2 Hf at 2.02–2.22 Å, 0 to 1 B at 1.34 Å

* * *

Crystal structures of BaHfS3 (±3 kJ/mol)

a) Pnma, 120.8 Å³ per formula unit, relative energy 5.4 kJ/mol
   Ba: 10 S at 3.13–3.90 Å
   Hf: 6 S at 2.51 Å
   S: 2 Hf at 2.51 Å, 4 Ba at 3.13–3.90 Å
   S: 2 Hf at 2.52 Å, 3 Ba at 3.14–3.39 Å
b) Pm-3m, 122.3 Å³ per formula unit, relative energy 23.2 kJ/mol
   Ba: 12 S at 3.51 Å
   Hf: 6 S at 2.48 Å
   S: 2 Hf at 2.48 Å, 4 Ba at 3.51 Å
c) Pnma, 118.6 Å³ per formula unit, relative energy 0.0 kJ/mol
   Ba: 9 S at 3.14–3.65 Å
   Hf: 6 S at 2.42–2.63 Å
   S: 2 Hf at 2.56 Å, 3 Ba at 3.22–3.27 Å
   S: 3 Hf at 2.59–2.63 Å, 2 Ba at 3.28–3.65 Å
   S: 1 Hf at 2.42 Å, 4 Ba at 3.14 Å

* * *

Relaxed crystal structures (±0.03 eV per atom)

### Ba2Hf7O16
Space group R-3 (No. 148), 75 atoms in the conventional cell
Cell: a = 6.420 Å, c = 26.962 Å
Ba ×6 at 0.0000 0.0000 0.6661
Hf ×3 at 0.6667 0.3333 0.3333
Hf ×18 at 0.0339 0.3363 0.4497
O ×6 at 0.3333 0.6667 0.4327
O ×18 at 0.9353 0.3382 0.3782
O ×18 at 0.0598 0.3809 0.5294
O ×6 at 0.0000 0.0000 0.5674
Volume 320.8 Å³ per formula unit, formation energy -94.48 eV per formula unit

### BaHfP2O8
Space group C2/m (No. 12), 24 atoms in the conventional cell
Cell: a = 8.464 Å, b = 5.289 Å, c = 7.857 Å, β = 93.48 °
Ba ×2 at 0.0000 0.0000 0.5000
Hf ×2 at 0.0000 0.0000 0.0000
P ×4 at 0.1351 0.5000 0.7808
O ×8 at 0.9673 0.2633 0.1906
O ×4 at 0.2693 0.5000 0.9194
O ×4 at 0.1878 0.5000 0.6012
Volume 175.6 Å³ per formula unit, formation energy -38.58 eV per formula unit

### Ba2PrHfO6
Space group Fm-3m (No. 225), 40 atoms in the conventional cell
Cell: a = 8.553 Å
Ba ×8 at 0.2500 0.2500 0.2500
Pr ×4 at 0.0000 0.0000 0.5000
Hf ×4 at 0.0000 0.5000 0.5000
O ×24 at 0.2429 0.5000 0.5000
Volume 156.4 Å³ per formula unit, formation energy -34.65 eV per formula unit

### BaSrPrHfO6
Space group F-43m (No. 216), 40 atoms in the conventional cell
Cell: a = 8.508 Å
Ba ×4 at 0.2500 0.7500 0.2500
Sr ×4 at 0.7500 0.2500 0.7500
Pr ×4 at 0.0000 0.0000 0.0000
Hf ×4 at 0.0000 0.0000 0.5000
O ×24 at 0.7430 0.0000 0.0000
Volume 154.0 Å³ per formula unit, formation energy -34.15 eV per formula unit

* * *

Relaxed crystal structures (±0.7 kcal/mol per atom)

### Ba6HfO8
Space group Fm-3m (No. 225), 60 atoms in the conventional cell
Cell: a = 10.707 Å
Ba ×24 at 0.0000 0.7500 0.2500; neighbours 6 O at 2.68–2.73 Å
Hf ×4 at 0.0000 0.0000 0.5000; neighbours 6 O at 2.14 Å
O ×24 at 0.7001 0.0000 0.0000; neighbours 1 Hf at 2.14 Å, 4 Ba at 2.73 Å
O ×8 at 0.7500 0.7500 0.7500; neighbours 6 Ba at 2.68 Å
Volume 306.8 Å³ per formula unit, formation energy -1070 kcal/mol

---

### OsS2
Space group Pa-3 (No. 205), 12 atoms in the conventional cell
Cell: a = 5.603 Å
Os ×4 at 0.5000 0.0000 0.0000; neighbours 6 S at 2.34 Å
S ×8 at 0.8857 0.6143 0.3857; neighbours 1 S at 2.22 Å, 3 Os at 2.34 Å
Volume 44.0 Å³ per formula unit, formation energy -33 kcal/mol

---

### Ca2FeWO6
Space group P-1 (No. 2), 10 atoms in the conventional cell
Cell: a = 5.416 Å, b = 5.424 Å, c = 5.432 Å, α = 61.48 °, β = 61.53 °, γ = 61.55 °
Ca ×2 at 0.2503 0.2529 0.2477; neighbours 9 O at 2.31–2.84 Å
Fe ×1 at 0.5000 0.5000 0.5000; neighbours 6 O at 2.07 Å
W ×1 at 0.0000 0.0000 0.0000; neighbours 6 O at 1.91 Å
O ×2 at 0.2325 0.6804 0.8399; neighbours 1 W at 1.91 Å, 1 Fe at 2.07 Å, 3 Ca at 2.32–2.78 Å
O ×2 at 0.6762 0.8445 0.2256; neighbours 1 W at 1.91 Å, 1 Fe at 2.08 Å, 3 Ca at 2.32–2.84 Å
O ×2 at 0.8454 0.2376 0.6764; neighbours 1 W at 1.91 Å, 1 Fe at 2.08 Å, 3 Ca at 2.31–2.76 Å
Volume 116.7 Å³ per formula unit, formation energy -612 kcal/mol

* * *

Crystal structures of BaMg6Hf (±1.2 kcal/mol)

1) P4/mmm, 210.1 Å³ per formula unit, relative energy 0.0 kcal/mol
   Ba: 12 Mg at 3.36–3.51 Å, 2 Ba at 4.65 Å, 4 Hf at 4.75 Å
   Hf: 12 Mg at 3.15–3.36 Å, 4 Ba at 4.75 Å
   Mg: 8 Mg at 3.33 Å, 2 Hf at 3.36 Å, 2 Ba at 3.36 Å
   Mg: 6 Mg at 3.00–3.33 Å, 2 Hf at 3.15 Å, 2 Ba at 3.51 Å

2) P-6m2, 202.8 Å³ per formula unit, relative energy 0.2 kcal/mol
   Ba: 12 Mg at 3.33–3.35 Å, 6 Hf at 4.67 Å, 2 Ba at 5.22 Å
   Hf: 12 Mg at 3.19–3.35 Å, 6 Ba at 4.67 Å
   Mg: 6 Mg at 3.17–3.25 Å, 2 Hf at 3.19 Å, 2 Ba at 3.35 Å
   Mg: 6 Mg at 3.12–3.25 Å, 2 Ba at 3.33 Å, 2 Hf at 3.35 Å

* * *

Crystal structures of Mg14HfBi (±10 kJ/mol)

a) P-6m2, 363.7 Å³ per formula unit, relative energy 0.0 kJ/mol
   Hf: 12 Mg at 3.10–3.19 Å
   Mg: 10 to 12 Mg at 3.12–3.25 Å, 0 to 2 Bi at 3.19 Å, 0 to 2 Hf at 3.10–3.19 Å
   Bi: 12 Mg at 3.19 Å
b) Amm2, 362.4 Å³ per formula unit, relative energy 9.7 kJ/mol
   Hf: 2 Bi at 3.12 Å, 10 Mg at 3.16–3.19 Å
   Mg: 8 to 12 Mg at 3.05–3.23 Å, 0 to 2 Bi at 3.18–3.24 Å, 0 to 2 Hf at 3.16–3.19 Å
   Bi: 2 Hf at 3.12 Å, 10 Mg at 3.18–3.24 Å

* * *

Crystal structures of Mg14BiHfO16 (±7 meV/atom)

A) P1, 381.7 Å³ per formula unit, relative energy 0 meV/atom
   Hf: 5 O at 1.96–2.17 Å
   Mg: 4 to 5 O at 1.87–2.36 Å
   Bi: 2 O at 2.47–2.56 Å
   O: 2 to 5 Mg at 1.87–2.36 Å, 0 to 1 Bi at 2.47–2.56 Å, 0 to 2 Hf at 1.96–2.17 Å
B) P1, 379.5 Å³ per formula unit, relative energy 39 meV/atom
   Hf: 6 O at 2.04–2.13 Å
   Mg: 4 to 6 O at 1.89–2.57 Å
   Bi: 2 O at 2.15–2.89 Å
   O: 2 to 6 Mg at 1.89–2.57 Å, 0 to 2 Hf at 2.04–2.13 Å, 0 to 1 Bi at 2.15–2.89 Å

* * *

Median bond lengths in relaxed crystals

bond   neighbours  average length, median (Å)  average length, middle 80% (Å)  crystals  example
Hf–Br  6           2.61                        2.60–2.65                       4         RbHf2Br9

* * *

Crystal structures of HfNBr

A) Pmmn, 62.9 Å³ per formula unit, energy above the lowest 21 meV/atom; a = 3.556 Å, b = 4.112 Å, c = 8.606 Å; origin choice 2
   Hf (0.750, 0.250, 0.600): 4 N at 2.13 Å, 2 Br at 2.72 Å
   Br (0.750, 0.750, 0.160): 2 Hf at 2.72 Å
   N (0.750, 0.750, 0.536): 4 Hf at 2.13 Å

B) R-3m, 54.8 Å³ per formula unit, energy above the lowest 0 meV/atom; a = 3.603 Å, c = 29.266 Å
   Hf (0.667, 0.333, 0.544): 4 N at 2.12–2.15 Å, 3 Br at 2.86 Å
   Br (0.000, 0.000, 0.389): 3 Hf at 2.86 Å
   N (0.667, 0.333, 0.471): 4 Hf at 2.12–2.15 Å

* * *

Mixtures of solids and their lowest-energy products at 0 K

HfBr4 + Tl: no products of lower energy found
TlF + Rh: no products of lower energy found